# Crystal structure (calculated, machine-learned potential, ±0.03 eV/atom)

### K2MnAuF6
Space group P-1 (No. 2), 10 atoms in the conventional cell
Cell: a = 5.841 Å, b = 5.975 Å, c = 6.103 Å, α = 100.86 °, β = 111.04 °, γ = 111.31 °
K ×2 at 0.4862 0.7634 0.2265
Mn ×1 at 0.0000 0.0000 0.0000
Au ×1 at 0.0000 0.5000 0.5000
F ×2 at 0.1684 0.8110 0.8078
F ×2 at 0.6789 0.8800 0.7058
F ×2 at 0.8383 0.7128 0.0676
Volume 172.3 Å³ per formula unit, formation energy -2.438 eV/atom